Relaxed crystal structures (computed, from a machine-learned potential, ±0.03 eV per atom)

CuCrHfS4
Space group Cm (No. 8), 14 atoms in the conventional cell
Cell: a = 13.037 Å, b = 3.557 Å, c = 6.035 Å, β = 116.26 °
Hf ×2 at 0.2552 0.5000 0.7481
Cr ×2 at 0.2447 0.0000 0.2576
Cu ×2 at 0.4984 0.0000 0.4733
S ×2 at 0.1265 0.5000 0.2923
S ×2 at 0.3788 0.0000 0.6999
S ×2 at 0.1312 0.0000 0.8127
S ×2 at 0.3650 0.5000 0.2161
Volume 125.5 Å³ per formula unit, formation energy -7.99 eV per formula unit

Co3Mn2Te3O16
Space group P1 (No. 1), 24 atoms in the conventional cell
Cell: a = 5.861 Å, b = 5.903 Å, c = 9.000 Å, α = 90.10 °, β = 90.77 °, γ = 119.49 °
Mn ×1 at 0.6776 0.3293 0.5102
Mn ×1 at 0.3466 0.6466 0.9743
Co ×1 at 0.8295 0.1507 0.2091
Co ×1 at 0.6597 0.8502 0.7114
Co ×1 at 0.1663 0.3551 0.7094
Te ×1 at 0.8315 0.6488 0.2144
Te ×1 at 0.3322 0.1528 0.2162
Te ×1 at 0.1673 0.8566 0.7123
O ×1 at 0.8393 0.6904 0.6057
O ×1 at 0.5191 0.4727 0.3435
O ×1 at 0.6486 0.3301 0.0929
O ×1 at 0.0067 0.9736 0.3269
O ×1 at 0.0004 0.0235 0.8165
O ×1 at 0.3178 0.1728 0.5999
O ×1 at 0.9655 0.4854 0.3345
O ×1 at 0.5027 0.0246 0.3342
O ×1 at 0.1604 0.8200 0.0994
O ×1 at 0.8381 0.1705 0.5999
O ×1 at 0.4862 0.9846 0.8312
O ×1 at 0.0477 0.5370 0.8360
O ×1 at 0.3288 0.6818 0.6041
O ×1 at 0.6725 0.8018 0.1031
O ×1 at 0.4825 0.5388 0.8250
O ×1 at 0.1732 0.3024 0.1058
Volume 271.0 Å³ per formula unit, formation energy -29.47 eV per formula unit

K3MgVO4
Space group I222 (No. 23), 18 atoms in the conventional cell
Cell: a = 5.420 Å, b = 6.060 Å, c = 10.517 Å
K ×4 at 0.5000 0.5000 0.2040
K ×2 at 0.5000 0.0000 0.5000
Mg ×2 at 0.0000 0.0000 0.0000
V ×2 at 0.5000 0.0000 0.0000
O ×8 at 0.2558 0.8326 0.0898
Volume 172.7 Å³ per formula unit, formation energy -18.29 eV per formula unit

Mn2OF3
Space group Cmcm (No. 63), 48 atoms in the conventional cell
Cell: a = 6.961 Å, b = 6.743 Å, c = 12.137 Å
Mn ×8 at 0.0000 0.9588 0.1246
Mn ×4 at 0.0000 0.5139 0.7500
Mn ×4 at 0.0000 0.5000 0.5000
O ×8 at 0.0000 0.3436 0.6273
F ×8 at 0.3010 0.4718 0.2500
F ×8 at 0.2903 0.5000 0.5000
F ×8 at 0.0000 0.2840 0.1307
Volume 71.2 Å³ per formula unit, formation energy -15.70 eV per formula unit

LiHg2Cr4O8
Space group C2/m (No. 12), 30 atoms in the conventional cell
Cell: a = 10.230 Å, b = 5.914 Å, c = 6.244 Å, β = 118.64 °
Li ×2 at 0.5000 0.0000 0.0000
Cr ×2 at 0.5000 0.5000 0.0000
Cr ×4 at 0.7500 0.7500 0.0000
Cr ×2 at 0.5000 0.5000 0.5000
Hg ×4 at 0.6427 0.0000 0.4514
O ×4 at 0.7825 0.0000 0.8246
O ×8 at 0.5274 0.7235 0.7799
O ×4 at 0.2791 0.0000 0.8203
Volume 165.8 Å³ per formula unit, formation energy -25.85 eV per formula unit

TlGaS2O8
Space group C2/m (No. 12), 24 atoms in the conventional cell
Cell: a = 7.964 Å, b = 5.098 Å, c = 8.155 Å, β = 96.60 °
Tl ×2 at 0.0000 0.0000 0.5000
Ga ×2 at 0.0000 0.0000 0.0000
S ×4 at 0.8773 0.5000 0.1887
O ×4 at 0.7419 0.5000 0.0505
O ×8 at 0.9846 0.2650 0.1720
O ×4 at 0.8195 0.5000 0.3498
Volume 164.4 Å³ per formula unit, formation energy -20.09 eV per formula unit